Relaxed crystal structures (calculated, ±0.03 eV per atom)

Ni5As2O12
Space group C2 (No. 5), 38 atoms in the conventional cell
Cell: a = 9.249 Å, b = 8.563 Å, c = 5.025 Å, β = 96.52 °
Ni ×2 at 0.0000 0.1770 0.0000; neighbours 6 O at 1.85–2.04 Å
Ni ×2 at 0.0000 0.8223 0.0000; neighbours 6 O at 1.94–2.08 Å
Ni ×2 at 0.0000 0.3335 0.5000; neighbours 6 O at 1.84–2.13 Å
Ni ×2 at 0.0000 0.6672 0.5000; neighbours 6 O at 1.83–2.11 Å
Ni ×2 at 0.0000 0.0004 0.5000; neighbours 6 O at 1.85–2.15 Å
As ×4 at 0.1849 0.4996 0.0531; neighbours 4 O at 1.67–1.71 Å
O ×4 at 0.8684 0.3373 0.1228; neighbours 1 As at 1.69 Å, 2 Ni at 1.98–2.13 Å
O ×4 at 0.8692 0.6573 0.1275; neighbours 1 As at 1.67 Å, 2 Ni at 2.01–2.11 Å
O ×4 at 0.3707 0.5032 0.1170; neighbours 1 As at 1.71 Å, 3 Ni at 2.04–2.15 Å
O ×4 at 0.1172 0.4985 0.3564; neighbours 1 As at 1.71 Å, 2 Ni at 1.97–1.99 Å
O ×4 at 0.9082 0.1716 0.6537; neighbours 3 Ni at 1.84–1.90 Å
O ×4 at 0.9053 0.8324 0.6356; neighbours 3 Ni at 1.83–1.94 Å
Volume 197.7 Å³ per formula unit, formation energy -22.46 eV per formula unit

---

NiAsO4
Space group P2_1/c (No. 14), 24 atoms in the conventional cell
Cell: a = 5.655 Å, b = 4.737 Å, c = 9.806 Å, β = 91.31 °
Ni ×4 at 0.7516 0.5561 0.2313; neighbours 6 O at 1.84–2.20 Å
As ×4 at 0.2593 0.5986 0.0890; neighbours 4 O at 1.67–1.72 Å
O ×4 at 0.7532 0.3275 0.0777; neighbours 1 As at 1.67 Å, 1 Ni at 1.86 Å
O ×4 at 0.2513 0.2474 0.1058; neighbours 1 As at 1.67 Å, 1 Ni at 1.84 Å
O ×4 at 0.0431 0.7774 0.1729; neighbours 1 As at 1.71 Å, 2 Ni at 1.98–2.05 Å
O ×4 at 0.4939 0.7722 0.1657; neighbours 1 As at 1.72 Å, 2 Ni at 1.88–2.20 Å
Volume 65.7 Å³ per formula unit, formation energy -6.86 eV per formula unit

---

Ni17As6O32
Space group P2/m (No. 10), 55 atoms in the conventional cell
Cell: a = 9.767 Å, b = 5.946 Å, c = 10.239 Å, β = 110.64 °
Ni ×2 at 0.2613 0.5000 0.7515; neighbours 6 O at 2.03–2.12 Å
Ni ×4 at 0.2570 0.7567 0.5047; neighbours 6 O at 2.02–2.12 Å
Ni ×2 at 0.2687 0.0000 0.2560; neighbours 6 O at 1.97–2.15 Å
Ni ×4 at 0.2646 0.7483 0.0049; neighbours 6 O at 2.01–2.12 Å
Ni ×4 at 0.0006 0.2424 0.7421; neighbours 6 O at 2.03–2.18 Å
Ni ×1 at 0.0000 0.5000 0.0000; neighbours 6 O at 2.07–2.10 Å
As ×2 at 0.4217 0.0000 0.8083; neighbours 4 O at 1.67–1.73 Å
As ×2 at 0.4253 0.5000 0.3109; neighbours 4 O at 1.67–1.72 Å
As ×1 at 0.0000 0.5000 0.5000; neighbours 6 O at 1.83–1.84 Å
As ×1 at 0.0000 0.0000 0.0000; neighbours 6 O at 1.83 Å
O ×2 at 0.1154 0.0000 0.8917; neighbours 1 As at 1.84 Å, 4 Ni at 2.11 Å
O ×2 at 0.1300 0.5000 0.8785; neighbours 6 Ni at 2.07–2.16 Å
O ×4 at 0.1182 0.7114 0.6144; neighbours 1 As at 1.83 Å, 3 Ni at 2.03–2.06 Å
O ×2 at 0.1145 0.5000 0.3902; neighbours 1 As at 1.84 Å, 4 Ni at 2.09–2.12 Å
O ×2 at 0.1402 0.0000 0.3675; neighbours 5 Ni at 1.97–2.06 Å
O ×4 at 0.3710 0.7648 0.8694; neighbours 1 As at 1.68 Å, 2 Ni at 2.01–2.04 Å
O ×4 at 0.1146 0.2193 0.1106; neighbours 1 As at 1.83 Å, 4 Ni at 2.10–2.18 Å
O ×2 at 0.3719 0.0000 0.6344; neighbours 1 As at 1.67 Å, 2 Ni at 2.02 Å
O ×2 at 0.3863 0.5000 0.6273; neighbours 1 As at 1.72 Å, 3 Ni at 2.05–2.09 Å
O ×4 at 0.3715 0.2664 0.3703; neighbours 1 As at 1.67 Å, 2 Ni at 2.01–2.06 Å
O ×2 at 0.6112 0.0000 0.8724; neighbours 1 As at 1.73 Å, 3 Ni at 2.05 Å
O ×2 at 0.6293 0.5000 0.8647; neighbours 1 As at 1.69 Å, 2 Ni at 2.01 Å
Volume 556.5 Å³ per formula unit, formation energy -77.21 eV per formula unit

---

NiAs2O7
Space group P2_1/c (No. 14), 40 atoms in the conventional cell
Cell: a = 6.635 Å, b = 8.375 Å, c = 9.527 Å, β = 105.47 °
Ni ×4 at 0.8260 0.9193 0.6947; neighbours 5 O at 1.82–1.99 Å
As ×4 at 0.4177 0.7670 0.7508; neighbours 4 O at 1.66–1.74 Å
As ×4 at 0.0450 0.7074 0.9697; neighbours 4 O at 1.68–1.74 Å
O ×4 at 0.8878 0.7425 0.0777; neighbours 1 As at 1.68 Å, 1 Ni at 1.87 Å
O ×4 at 0.3520 0.5798 0.7733; neighbours 1 As at 1.66 Å, 1 Ni at 1.87 Å
O ×4 at 0.3773 0.9033 0.8737; neighbours 1 As at 1.71 Å
O ×4 at 0.2994 0.8277 0.5737; neighbours 2 As at 1.74 Å
O ×4 at 0.9867 0.9530 0.3610; neighbours 1 As at 1.68 Å, 1 Ni at 1.82 Å
O ×4 at 0.6725 0.7337 0.2611; neighbours 1 As at 1.67 Å, 1 Ni at 1.85 Å
O ×4 at 0.0601 0.6276 0.3692; neighbours 1 As at 1.70 Å, 1 Ni at 1.99 Å
Volume 127.6 Å³ per formula unit, formation energy -9.53 eV per formula unit

---

Ni3As4O16
Space group Pc (No. 7), 46 atoms in the conventional cell
Cell: a = 10.203 Å, b = 4.854 Å, c = 14.553 Å, β = 122.82 °
Ni ×2 at 0.7849 0.1676 0.6035; neighbours 5 O at 1.84–1.96 Å
Ni ×2 at 0.2163 0.2795 0.3973; neighbours 5 O at 1.83–1.97 Å
Ni ×2 at 0.5058 0.6973 0.5035; neighbours 4 O at 1.76–1.87 Å
As ×2 at 0.0049 0.8216 0.3634; neighbours 4 O at 1.66–1.76 Å
As ×2 at 0.5008 0.1774 0.3691; neighbours 4 O at 1.67–1.76 Å
As ×2 at 0.5006 0.7895 0.1322; neighbours 4 O at 1.67–1.75 Å
As ×2 at 0.9948 0.6379 0.6363; neighbours 4 O at 1.66–1.76 Å
O ×2 at 0.1490 0.2430 0.2526; neighbours 1 As at 1.67 Å, 1 Ni at 1.84 Å
O ×2 at 0.3079 0.8238 0.0436; neighbours 1 As at 1.68 Å, 1 Ni at 1.87 Å
O ×2 at 0.4284 0.2561 0.2375; neighbours 1 As at 1.68 Å
O ×2 at 0.8225 0.2240 0.0940; neighbours 1 As at 1.66 Å, 1 Ni at 1.96 Å
O ×2 at 0.5665 0.1135 0.7600; neighbours 1 As at 1.67 Å
O ×2 at 0.4119 0.6179 0.9205; neighbours 1 As at 1.76 Å, 2 Ni at 1.86–1.90 Å
O ×2 at 0.9319 0.2875 0.9425; neighbours 1 O at 1.47 Å, 1 As at 1.76 Å
O ×2 at 0.8447 0.2623 0.7431; neighbours 1 As at 1.67 Å, 1 Ni at 1.84 Å
O ×2 at 0.5946 0.9782 0.0819; neighbours 1 As at 1.75 Å, 2 Ni at 1.87–1.93 Å
O ×2 at 0.4374 0.8592 0.3767; neighbours 1 As at 1.70 Å, 1 Ni at 1.76 Å
O ×2 at 0.0682 0.2676 0.0557; neighbours 1 O at 1.47 Å, 1 As at 1.76 Å
O ×2 at 0.9715 0.2916 0.6276; neighbours 1 As at 1.69 Å, 1 Ni at 1.84 Å
O ×2 at 0.0293 0.8332 0.8740; neighbours 1 As at 1.69 Å, 1 Ni at 1.83 Å
O ×2 at 0.5629 0.4638 0.1298; neighbours 1 As at 1.71 Å, 1 Ni at 1.78 Å
O ×2 at 0.6913 0.7601 0.9542; neighbours 1 As at 1.67 Å, 1 Ni at 1.87 Å
O ×2 at 0.1739 0.3249 0.9009; neighbours 1 As at 1.66 Å, 1 Ni at 1.97 Å
Volume 302.8 Å³ per formula unit, formation energy -21.57 eV per formula unit

---

NiAsO3
Space group R3m (No. 160), 15 atoms in the conventional cell
Cell: a = 5.357 Å, c = 6.950 Å
Ni ×3 at 0.3333 0.6667 0.1727; neighbours 6 O at 1.91–1.99 Å
As ×3 at 0.3333 0.6667 0.5403; neighbours 3 O at 1.83 Å
O ×9 at 0.5139 0.0278 0.0402; neighbours 1 As at 1.83 Å, 2 Ni at 1.91–1.99 Å
Volume 57.6 Å³ per formula unit, formation energy -5.11 eV per formula unit